# Bond lengths by coordination number (computed)

| bond | neighbours | average length, median (Å) | average length, middle 80% (Å) | crystals | example |
| --- | --- | --- | --- | --- | --- |
| Sr(II)–S | 6 | 2.92 | 2.91–3.00 | 5 | SrCd4S5 |
| Sr(II)–S | 8 | 3.10 | 3.05–3.15 | 11 | SrAl2S4 |


bond: Sr(II)–Se
neighbours: 8
average length, median (Å): 3.22
average length, middle 80% (Å): 3.11–3.29
crystals: 7
example: SrLu2Se4


bond  neighbours  average length, median (Å)  average length, middle 80% (Å)  crystals  example
Tl–N  3           2.83                        2.62–2.91                       4         Tl2FeC5N6O
Tl–N  4           2.86                        2.23–2.98                       5         TlN
Tl–N  5           2.92                        2.91–2.97                       6         Tl8Cd3N42